# Crystal structures (computed, machine-learned potential, ±0.03 eV per atom)

Na3LaScP3O12
Space group P1 (No. 1), 80 atoms in the conventional cell
Cell: a = 8.898 Å, b = 9.208 Å, c = 12.735 Å, α = 89.38 °, β = 88.58 °, γ = 89.59 °
Na: neighbours 6 to 9 O at 2.17–3.04 Å
La: neighbours 7 to 9 O at 2.24–2.98 Å
Sc: neighbours 6 O at 1.98–2.21 Å
P: neighbours 4 O at 1.51–1.57 Å
O: neighbours 1 P at 1.51–1.57 Å, 0 to 3 Na at 2.17–3.04 Å, 0 to 2 La at 2.24–2.98 Å, 0 to 1 Sc at 1.98–2.21 Å
Volume 260.8 Å³ per formula unit, formation energy −59.76 eV per formula unit

---

Na3LaScP3O12
Space group P1 (No. 1), 120 atoms in the conventional cell
Cell: a = 9.028 Å, b = 9.138 Å, c = 22.007 Å, α = 89.79 °, β = 89.82 °, γ = 60.41 °
Na: neighbours 5 to 8 O at 2.18–3.02 Å
La: neighbours 7 to 8 O at 2.24–3.06 Å
Sc: neighbours 6 O at 1.97–2.21 Å
P: neighbours 4 O at 1.51–1.58 Å
O: neighbours 1 P at 1.51–1.58 Å, 0 to 3 Na at 2.18–3.02 Å, 0 to 2 La at 2.24–3.06 Å, 0 to 1 Sc at 1.97–2.21 Å
Volume 263.1 Å³ per formula unit, formation energy −59.87 eV per formula unit

---

Na4LaScSiP2O12
Space group P1 (No. 1), 126 atoms in the conventional cell
Cell: a = 9.135 Å, b = 9.173 Å, c = 22.046 Å, α = 89.99 °, β = 89.98 °, γ = 60.22 °
Na: neighbours 5 to 8 O at 2.17–3.03 Å
La: neighbours 7 to 9 O at 2.22–3.36 Å
Sc: neighbours 6 O at 1.97–2.29 Å
Si: neighbours 4 O at 1.61–1.66 Å
P: neighbours 4 O at 1.51–1.56 Å
O: neighbours 0 to 1 P at 1.51–1.56 Å, 0 to 1 Sc at 1.97–2.29 Å, 1 to 4 Na at 2.17–3.03 Å, 0 to 1 Si at 1.61–1.66 Å, 0 to 2 La at 2.22–3.36 Å
Volume 267.2 Å³ per formula unit, formation energy −62.66 eV per formula unit

---

Na7La2Sc2SiP5O24
Space group P1 (No. 1), 123 atoms in the conventional cell
Cell: a = 9.052 Å, b = 9.149 Å, c = 22.200 Å, α = 89.78 °, β = 89.66 °, γ = 60.75 °
Na: neighbours 6 to 8 O at 2.18–3.05 Å
La: neighbours 7 to 9 O at 2.20–3.23 Å
Sc: neighbours 6 O at 1.99–2.29 Å
Si: neighbours 4 O at 1.61–1.65 Å
P: neighbours 4 O at 1.52–1.56 Å
O: neighbours 0 to 1 P at 1.52–1.56 Å, 0 to 1 Sc at 1.99–2.29 Å, 0 to 3 Na at 2.18–3.05 Å, 0 to 2 La at 2.20–3.23 Å, 0 to 1 Si at 1.61–1.65 Å
Volume 534.7 Å³ per formula unit, formation energy −122.34 eV per formula unit

---

Na7La4SiP5O24
Space group P1 (No. 1), 123 atoms in the conventional cell
Cell: a = 9.269 Å, b = 9.355 Å, c = 22.687 Å, α = 89.63 °, β = 89.94 °, γ = 60.31 °
Na: neighbours 5 to 8 O at 2.14–3.05 Å
La: neighbours 7 to 9 O at 2.23–3.32 Å
Si: neighbours 4 O at 1.62–1.64 Å
P: neighbours 4 O at 1.52–1.57 Å
O: neighbours 0 to 1 P at 1.52–1.57 Å, 1 to 2 La at 2.23–3.32 Å, 0 to 3 Na at 2.14–3.05 Å, 0 to 1 Si at 1.62–1.64 Å
Volume 569.6 Å³ per formula unit, formation energy −122.24 eV per formula unit

---

Na3LaSnSiP2O12
Space group Cc (No. 9), 240 atoms in the conventional cell
Cell: a = 15.613 Å, b = 9.067 Å, c = 22.031 Å, β = 90.16 °
Na ×4 at 0.4926 0.5634 0.5041; neighbours 5 O at 2.31–2.61 Å
Na ×4 at 0.6840 0.0197 0.8378; neighbours 6 O at 2.35–2.73 Å
Na ×4 at 0.3413 0.9962 0.1589; neighbours 6 O at 2.40–2.66 Å
Na ×4 at 0.5002 0.8204 0.2414; neighbours 8 O at 2.30–3.03 Å
Na ×4 at 0.1884 0.8166 0.2634; neighbours 7 O at 2.19–2.61 Å
Na ×4 at 0.1671 0.8857 0.5712; neighbours 8 O at 2.28–2.97 Å
Na ×4 at 0.3484 0.3328 0.5788; neighbours 7 O at 2.35–2.64 Å
Na ×4 at 0.1550 0.8910 0.9035; neighbours 7 O at 2.16–2.93 Å
Na ×4 at 0.8395 0.8443 0.8895; neighbours 7 O at 2.25–2.89 Å
La ×4 at 0.4876 0.4173 0.3352; neighbours 8 O at 2.22–2.99 Å
La ×4 at 0.6586 0.9879 0.6871; neighbours 8 O at 2.27–2.89 Å
La ×4 at 0.3432 0.9911 0.0027; neighbours 7 O at 2.30–2.81 Å
Si ×4 at 0.3576 0.6612 0.2479; neighbours 4 O at 1.60–1.69 Å
Si ×4 at 0.6657 0.7089 0.5973; neighbours 4 O at 1.59–1.66 Å
Si ×4 at 0.6845 0.6869 0.9168; neighbours 4 O at 1.59–1.69 Å
Sn ×4 at 0.5003 0.5087 0.6494; neighbours 6 O at 2.01–2.12 Å
Sn ×4 at 0.6624 0.0001 0.9924; neighbours 6 O at 1.99–2.11 Å
Sn ×4 at 0.3359 0.9931 0.3178; neighbours 6 O at 2.02–2.12 Å
P ×4 at 0.1544 0.1268 0.2526; neighbours 4 O at 1.51–1.56 Å
P ×4 at 0.4893 0.1746 0.2409; neighbours 4 O at 1.49–1.58 Å
P ×4 at 0.8173 0.1540 0.5865; neighbours 4 O at 1.51–1.56 Å
P ×4 at 0.5246 0.1879 0.5823; neighbours 4 O at 1.50–1.56 Å
P ×4 at 0.4868 0.1707 0.9172; neighbours 4 O at 1.52–1.57 Å
P ×4 at 0.3116 0.7058 0.9211; neighbours 4 O at 1.51–1.58 Å
O ×4 at 0.1154 0.0387 0.3039; neighbours 1 P at 1.51 Å, 2 Na at 2.37–2.48 Å, 1 La at 2.38 Å
O ×4 at 0.5736 0.1604 0.2760; neighbours 1 P at 1.53 Å, 2 Na at 2.30–2.73 Å, 2 La at 2.72–2.99 Å
O ×4 at 0.4247 0.6243 0.3005; neighbours 1 Si at 1.60 Å, 1 La at 2.25 Å, 2 Na at 2.39–2.50 Å
O ×4 at 0.4086 0.3737 0.6831; neighbours 1 Si at 1.67 Å, 1 Sn at 2.03 Å, 2 Na at 2.51–2.60 Å
O ×4 at 0.4827 0.6597 0.7197; neighbours 1 P at 1.58 Å, 1 Sn at 2.09 Å, 1 La at 2.64 Å
O ×4 at 0.1115 0.9252 0.6923; neighbours 1 P at 1.56 Å, 1 Sn at 2.12 Å, 2 Na at 2.83–3.03 Å
O ×4 at 0.7706 0.1075 0.6431; neighbours 1 P at 1.51 Å, 1 La at 2.28 Å
O ×4 at 0.6795 0.7444 0.6675; neighbours 1 Si at 1.59 Å, 1 Na at 2.19 Å, 1 La at 2.27 Å
O ×4 at 0.5687 0.1650 0.6423; neighbours 1 P at 1.50 Å, 1 La at 2.35 Å, 2 Na at 2.44–2.97 Å
O ×4 at 0.5893 0.8398 0.0302; neighbours 1 P at 1.55 Å, 1 Sn at 2.03 Å, 1 Na at 2.54 Å
O ×4 at 0.6491 0.1279 0.0653; neighbours 1 Si at 1.66 Å, 1 Sn at 1.99 Å, 1 La at 2.89 Å
O ×4 at 0.7795 0.9282 0.0303; neighbours 1 P at 1.56 Å, 1 Sn at 2.11 Å, 1 Na at 2.64 Å
O ×4 at 0.4156 0.1998 0.9637; neighbours 1 P at 1.54 Å, 1 La at 2.37 Å, 2 Na at 2.41–2.61 Å
O ×4 at 0.3690 0.7247 0.9757; neighbours 1 P at 1.51 Å, 1 Na at 2.35 Å, 1 La at 2.52 Å
O ×4 at 0.2137 0.0892 0.9737; neighbours 1 Si at 1.60 Å, 2 Na at 2.28–2.54 Å, 1 La at 2.30 Å
O ×4 at 0.2524 0.8543 0.3596; neighbours 1 Si at 1.69 Å, 1 Sn at 2.03 Å, 3 Na at 2.35–2.93 Å
O ×4 at 0.3047 0.1374 0.3900; neighbours 1 P at 1.58 Å, 1 Sn at 2.12 Å, 1 Na at 2.37 Å, 1 La at 2.81 Å
O ×4 at 0.4443 0.9097 0.3618; neighbours 1 P at 1.57 Å, 1 Sn at 2.09 Å, 2 Na at 2.89–2.91 Å
O ×4 at 0.5877 0.3570 0.4026; neighbours 1 Si at 1.59 Å, 1 La at 2.22 Å, 1 Na at 2.51 Å
O ×4 at 0.8428 0.9095 0.3771; neighbours 1 P at 1.51 Å, 2 Na at 2.25–2.70 Å, 1 La at 2.45 Å
O ×4 at 0.5225 0.6779 0.4027; neighbours 1 P at 1.52 Å, 3 Na at 2.16–2.88 Å, 1 La at 2.84 Å
O ×4 at 0.4111 0.5988 0.5904; neighbours 1 P at 1.55 Å, 1 Sn at 2.07 Å, 2 Na at 2.31–2.61 Å
O ×4 at 0.5806 0.6053 0.5901; neighbours 1 Si at 1.63 Å, 1 Sn at 2.01 Å, 2 Na at 2.37–2.44 Å
O ×4 at 0.5046 0.3560 0.5777; neighbours 1 P at 1.56 Å, 1 Sn at 2.10 Å, 3 Na at 2.45–2.56 Å
O ×4 at 0.7655 0.9101 0.7590; neighbours 1 Si at 1.60 Å, 2 Na at 2.37 Å, 1 La at 2.40 Å
O ×4 at 0.4831 0.9363 0.6911; neighbours 1 P at 1.49 Å, 2 Na at 2.40–2.48 Å, 1 La at 2.78 Å
O ×4 at 0.6440 0.2071 0.7619; neighbours 1 P at 1.53 Å, 2 Na at 2.30–2.46 Å, 1 La at 2.59 Å
O ×4 at 0.5547 0.0644 0.9427; neighbours 1 P at 1.54 Å, 1 Sn at 2.09 Å
O ×4 at 0.7179 0.1695 0.9395; neighbours 1 P at 1.55 Å, 1 Sn at 2.11 Å, 2 Na at 2.37–2.67 Å
O ×4 at 0.6966 0.8663 0.9235; neighbours 1 Si at 1.64 Å, 1 Sn at 2.01 Å, 2 Na at 2.35 Å
O ×4 at 0.4420 0.8977 0.0765; neighbours 1 P at 1.51 Å, 1 La at 2.39 Å, 2 Na at 2.55–2.57 Å
O ×4 at 0.2491 0.8722 0.0708; neighbours 1 Si at 1.61 Å, 1 La at 2.36 Å, 3 Na at 2.43–2.66 Å
O ×4 at 0.3140 0.1792 0.0803; neighbours 1 P at 1.52 Å, 2 Na at 2.38–2.44 Å, 1 La at 2.46 Å
O ×4 at 0.2510 0.0824 0.2521; neighbours 1 P at 1.56 Å, 1 Sn at 2.12 Å, 2 Na at 2.61 Å
O ×4 at 0.4151 0.1622 0.2885; neighbours 1 P at 1.57 Å, 1 Sn at 2.07 Å, 1 La at 2.77 Å
O ×4 at 0.3513 0.8471 0.2492; neighbours 1 Si at 1.69 Å, 1 Sn at 2.02 Å, 3 Na at 2.34–2.58 Å
Volume 259.9 Å³ per formula unit, formation energy −53.63 eV per formula unit

---

Na3LaSnSiP2O12
Space group Cc (No. 9), 80 atoms in the conventional cell
Cell: a = 15.744 Å, b = 9.113 Å, c = 9.314 Å, β = 125.85 °
Na ×4 at 0.2508 0.2913 0.4845; neighbours 6 O at 2.25–3.03 Å
Na ×4 at 0.0060 0.3729 0.2289; neighbours 6 O at 2.27–2.49 Å
Na ×4 at 0.6801 0.5646 0.1032; neighbours 8 O at 2.36–3.03 Å
La ×4 at 0.1153 0.2660 0.6484; neighbours 6 O at 2.19–2.48 Å
Si ×4 at 0.6425 0.1293 0.5366; neighbours 4 O at 1.58–1.66 Å
Sn ×4 at 0.3927 0.7400 0.8458; neighbours 6 O at 2.00–2.26 Å
P ×4 at 0.9961 0.0384 0.2164; neighbours 4 O at 1.51–1.55 Å
P ×4 at 0.3561 0.0761 0.9871; neighbours 4 O at 1.51–1.57 Å
O ×4 at 0.1414 0.4566 0.4978; neighbours 1 Si at 1.61 Å, 2 Na at 2.27–2.35 Å, 1 La at 2.41 Å
O ×4 at 0.3335 0.9093 0.9455; neighbours 1 P at 1.56 Å, 1 Sn at 2.26 Å, 3 Na at 2.39–2.65 Å
O ×4 at 0.4378 0.4251 0.2535; neighbours 1 P at 1.55 Å, 1 Sn at 2.06 Å
O ×4 at 0.0538 0.9708 0.1486; neighbours 1 P at 1.51 Å, 1 La at 2.36 Å, 1 Na at 2.42 Å
O ×4 at 0.2863 0.1599 0.8145; neighbours 1 P at 1.52 Å, 1 La at 2.39 Å, 2 Na at 2.65–3.03 Å
O ×4 at 0.7459 0.1692 0.7387; neighbours 1 Si at 1.65 Å, 1 Sn at 2.01 Å, 2 Na at 2.27–2.65 Å
O ×4 at 0.8407 0.6132 0.1351; neighbours 1 P at 1.57 Å, 1 Sn at 2.10 Å, 1 Na at 2.41 Å
O ×4 at 0.6492 0.2398 0.4129; neighbours 1 Si at 1.58 Å, 1 La at 2.19 Å, 1 Na at 2.36 Å
O ×4 at 0.9707 0.6004 0.0684; neighbours 1 P at 1.51 Å, 1 La at 2.29 Å, 1 Na at 2.42 Å
O ×4 at 0.5359 0.1784 0.5219; neighbours 1 Si at 1.66 Å, 1 Sn at 2.00 Å, 2 Na at 2.28–3.03 Å
O ×4 at 0.0727 0.1316 0.3818; neighbours 1 P at 1.54 Å, 1 La at 2.48 Å, 3 Na at 2.49–2.78 Å
O ×4 at 0.9124 0.1442 0.0705; neighbours 1 P at 1.55 Å, 1 Sn at 2.12 Å, 2 Na at 2.25–2.48 Å
Volume 270.8 Å³ per formula unit, formation energy −53.17 eV per formula unit

---

Na7La2Sn2Si3P3O24
Space group P1 (No. 1), 123 atoms in the conventional cell
Cell: a = 9.012 Å, b = 9.118 Å, c = 22.122 Å, α = 89.85 °, β = 89.55 °, γ = 60.60 °
Na: neighbours 5 to 9 O at 2.25–3.04 Å
La: neighbours 7 to 9 O at 2.18–3.40 Å
Si: neighbours 4 O at 1.59–1.67 Å
Sn: neighbours 6 O at 1.96–2.28 Å
P: neighbours 4 O at 1.50–1.58 Å
O: neighbours 0 to 1 P at 1.50–1.58 Å, 0 to 1 Sn at 1.96–2.28 Å, 1 to 4 Na at 2.25–3.04 Å, 0 to 1 Si at 1.59–1.67 Å, 0 to 2 La at 2.18–3.40 Å
Volume 527.9 Å³ per formula unit, formation energy −112.10 eV per formula unit